# Relaxed crystal structures (calculated, machine-learned potential, ±1.2 kcal/mol per atom)

HPOF2
Space group Pbca (No. 61), 40 atoms in the conventional cell
Cell: a = 5.899 Å, b = 6.370 Å, c = 14.219 Å
P ×8; neighbours 1 H at 1.37 Å, 1 O at 1.45 Å, 2 F at 1.54 Å
H ×8; neighbours 1 P at 1.37 Å
O ×8; neighbours 1 P at 1.45 Å
F ×8; neighbours 1 P at 1.54 Å
F ×8; neighbours 1 P at 1.54 Å
Volume 66.8 Å³ per formula unit, formation energy -235 kcal/mol

RbHPO3F
Space group P2_1/c (No. 14), 56 atoms in the conventional cell
Cell: a = 7.353 Å, b = 15.496 Å, c = 8.991 Å, β = 126.03 °
Rb ×4; neighbours 7 O at 2.84–3.67 Å, 3 F at 2.97–3.05 Å
Rb ×4; neighbours 8 O at 2.85–3.32 Å, 1 F at 3.10 Å
P ×4; neighbours 3 O at 1.48–1.57 Å, 1 F at 1.58 Å
P ×4; neighbours 3 O at 1.48–1.57 Å, 1 F at 1.58 Å
H ×4; neighbours 1 O at 1.01 Å
H ×4; neighbours 1 O at 1.00 Å
O ×4; neighbours 1 H at 1.01 Å, 1 P at 1.57 Å, 3 Rb at 3.13–3.67 Å
O ×4; neighbours 1 P at 1.49 Å, 2 Rb at 2.94 Å
O ×4; neighbours 1 P at 1.48 Å, 3 Rb at 2.85–3.00 Å
O ×4; neighbours 1 H at 1.00 Å, 1 P at 1.57 Å, 2 Rb at 3.08–3.32 Å
O ×4; neighbours 1 P at 1.49 Å, 2 Rb at 2.92–3.02 Å
O ×4; neighbours 1 P at 1.48 Å, 3 Rb at 2.84–2.95 Å
F ×4; neighbours 1 P at 1.58 Å, 2 Rb at 2.97–3.05 Å
F ×4; neighbours 1 P at 1.58 Å, 2 Rb at 3.05–3.10 Å
Volume 103.6 Å³ per formula unit, formation energy -383 kcal/mol